RCoP, R = Ti, V, Mn and Fe, space group Pnma (No. 62) (computed, ±0.05 eV/atom)

compound: TiCoP, VCoP, MnCoP, FeCoP
a (Å): 6.019, 5.858, 5.943, 5.718
b (Å): 3.540, 3.500, 3.463, 3.509
c (Å): 6.841, 6.691, 6.681, 6.520
R–P distance (Å): 2.51, 2.41, 2.43, 2.26
formation energy (eV/atom): -1.161, -0.844, -0.668, -0.517

---

Crystal structures (±0.03 eV/atom)

Li2Co3P4O14
Space group P-1 (No. 2), 23 atoms in the conventional cell
Cell: a = 5.498 Å, b = 6.895 Å, c = 7.222 Å, α = 100.44 °, β = 95.46 °, γ = 112.57 °
Li ×2 at 0.3311 0.9928 0.6890; neighbours 4 O at 1.91–2.03 Å
Co ×2 at 0.6788 0.4922 0.6746; neighbours 5 O at 2.03–2.07 Å
Co ×1 at 0.0000 0.0000 0.0000; neighbours 6 O at 2.08–2.20 Å
P ×2 at 0.9408 0.7243 0.3470; neighbours 4 O at 1.50–1.60 Å
P ×2 at 0.6365 0.2989 0.0616; neighbours 4 O at 1.50–1.59 Å
O ×2 at 0.2324 0.8466 0.8889; neighbours 1 P at 1.51 Å, 1 Li at 1.91 Å, 1 Co at 2.08 Å
O ×2 at 0.8580 0.5365 0.1565; neighbours 2 P at 1.59 Å
O ×2 at 0.3822 0.2685 0.1462; neighbours 1 P at 1.53 Å, 2 Co at 2.06–2.20 Å
O ×2 at 0.9710 0.9224 0.2758; neighbours 1 P at 1.50 Å, 1 Li at 1.98 Å, 1 Co at 2.16 Å
O ×2 at 0.1958 0.7357 0.4596; neighbours 1 P at 1.52 Å, 1 Li at 2.03 Å, 1 Co at 2.07 Å
O ×2 at 0.5871 0.2858 0.8506; neighbours 1 P at 1.50 Å, 1 Li at 2.02 Å, 1 Co at 2.03 Å
O ×2 at 0.2858 0.3474 0.5395; neighbours 1 P at 1.53 Å, 2 Co at 2.04 Å
Volume 244.5 Å³ per formula unit, formation energy -2.275 eV/atom

LiCoPO4
Space group P-1 (No. 2), 14 atoms in the conventional cell
Cell: a = 4.476 Å, b = 5.116 Å, c = 7.335 Å, α = 90.05 °, β = 103.60 °, γ = 103.94 °
Li ×2 at 0.7355 0.7122 0.9911; neighbours 3 O at 1.91–1.93 Å
Co ×2 at 0.9508 0.7629 0.6005; neighbours 5 O at 1.94–2.25 Å
P ×2 at 0.3486 0.8125 0.2580; neighbours 4 O at 1.51–1.55 Å
O ×2 at 0.1487 0.6235 0.3738; neighbours 1 P at 1.55 Å, 2 Co at 1.94–2.25 Å
O ×2 at 0.3132 0.0845 0.6168; neighbours 1 P at 1.54 Å, 2 Co at 1.99–2.03 Å
O ×2 at 0.6467 0.3351 0.9197; neighbours 1 P at 1.51 Å, 2 Li at 1.92 Å
O ×2 at 0.2011 0.0537 0.2064; neighbours 1 P at 1.54 Å, 1 Li at 1.91 Å, 1 Co at 2.03 Å
Volume 79.1 Å³ per formula unit, formation energy -2.266 eV/atom

---

Polymorphs of LiCo2P3O10 (±7 meV/atom)

1) P2_1/m, 171.0 Å³ per formula unit, energy above the lowest 0 meV/atom
   Li: 4 O at 1.97–2.08 Å
   Co: 6 O at 2.05–2.16 Å
   P: 4 O at 1.49–1.62 Å
   O: 1 to 2 P at 1.49–1.62 Å, 0 to 2 Co at 2.05–2.16 Å, 0 to 1 Li at 1.97–2.08 Å
2) C2/c, 211.6 Å³ per formula unit, energy above the lowest 65 meV/atom
   Li: 4 O at 1.98–2.02 Å
   Co: 4 O at 1.95–1.99 Å
   P: 4 O at 1.49–1.61 Å
   O: 1 to 2 P at 1.49–1.61 Å, 0 to 1 Co at 1.95–1.99 Å, 0 to 1 Li at 1.98–2.02 Å